Crystal structures (calculated, from a machine-learned potential, ±5 kJ/mol per atom)

YPdGe
Space group C2/m (No. 12), 12 atoms in the conventional cell
Cell: a = 10.357 Å, b = 4.303 Å, c = 6.960 Å, β = 132.22 °
Y ×4 at 0.0477 0.5000 0.2880; neighbours 6 Ge at 3.02–3.24 Å, 6 Pd at 3.03–3.18 Å, 6 Y at 3.42–4.30 Å
Ge ×4 at 0.3408 0.5000 0.2829; neighbours 3 Pd at 2.49–2.71 Å, 1 Ge at 2.57 Å, 6 Y at 3.02–3.24 Å
Pd ×4 at 0.1774 0.0000 0.1244; neighbours 3 Ge at 2.49–2.71 Å, 1 Pd at 2.82 Å, 6 Y at 3.03–3.18 Å
Volume 57.4 Å³ per formula unit, formation energy -289 kJ/mol

DyRu2
Space group P6_3/mmc (No. 194), 12 atoms in the conventional cell
Cell: a = 5.237 Å, c = 8.795 Å
Dy ×4 at 0.3333 0.6667 0.4333; neighbours 12 Ru at 3.08–3.15 Å, 4 Dy at 3.22–3.24 Å
Ru ×2 at 0.0000 0.0000 0.5000; neighbours 6 Ru at 2.69 Å, 6 Dy at 3.08 Å
Ru ×6 at 0.8294 0.1706 0.2500; neighbours 6 Ru at 2.56–2.69 Å, 6 Dy at 3.08–3.15 Å
Volume 52.2 Å³ per formula unit, formation energy -81 kJ/mol

NaHf4N4Cl4
Space group P2/m (No. 10), 13 atoms in the conventional cell
Cell: a = 6.227 Å, b = 3.631 Å, c = 10.154 Å, β = 102.15 °
Na ×1 at 0.5000 0.0000 0.0000; neighbours 6 Cl at 2.74–2.76 Å
Hf ×2 at 0.7922 0.5000 0.3754; neighbours 4 N at 2.11–2.13 Å, 3 Cl at 2.82–2.85 Å
Hf ×2 at 0.2895 0.0000 0.3791; neighbours 4 N at 2.10–2.12 Å, 3 Cl at 2.81–2.91 Å
N ×2 at 0.8615 0.5000 0.5900; neighbours 4 Hf at 2.10–2.13 Å
N ×2 at 0.3663 0.0000 0.5927; neighbours 4 Hf at 2.10–2.12 Å
Cl ×2 at 0.1058 0.0000 0.8156; neighbours 1 Na at 2.76 Å, 3 Hf at 2.81 Å
Cl ×2 at 0.6076 0.5000 0.8225; neighbours 2 Na at 2.74 Å, 3 Hf at 2.85–2.91 Å
Volume 224.4 Å³ per formula unit, formation energy -2419 kJ/mol